Isostructural MAg3, M = Ru, Rh, Pd and Cd, P6_3/mmc (No. 194) (calculated, ±1.2 kcal/mol per atom)

compound	a (Å)	c (Å)	volume per formula unit (Å³)	formation energy from the elements (kcal/mol)
RuAg3	5.705	4.603	64.9	52
RhAg3	5.660	4.606	63.9	23
PdAg3	5.664	4.632	64.4	-5
CdAg3	5.803	4.759	69.4	-6